# Polymorphs of V2NO (computed, from a machine-learned potential, ±7 meV/atom)

a) Pm, 35.3 Å³ per formula unit, energy above the lowest 0 meV/atom; a = 2.990 Å, b = 2.856 Å, c = 4.154 Å, β = 95.3 °
   V (0.063, 0.000, 0.037): 4 O at 2.04–2.12 Å, 2 N at 2.05–2.15 Å, 4 V at 2.46–2.86 Å
   V (0.436, 0.500, 0.464): 4 N at 2.03–2.13 Å, 2 O at 2.06–2.14 Å, 4 V at 2.46–2.86 Å
   N (0.965, 0.000, 0.518): 6 V at 2.03–2.15 Å
   O (0.536, 0.500, 0.980): 6 V at 2.04–2.14 Å

b) I4_1/amd, 37.0 Å³ per formula unit, energy above the lowest 8 meV/atom; a = 4.179 Å, c = 8.467 Å; origin choice 2
   V (0.500, 0.750, 0.139): 3 N at 2.00–2.09 Å, 3 O at 2.09–2.24 Å, 2 V at 2.81 Å
   N (0.000, 0.250, 0.875): 6 V at 2.00–2.09 Å
   O (0.500, 0.750, 0.875): 6 V at 2.09–2.24 Å

---

# Polymorphs of Li7VN4

1) P4_2/nmc, 109.0 Å³ per formula unit, relative energy 8 meV/atom
   Li: 4 N at 2.05–2.32 Å
   V: 4 N at 1.83 Å
   N: 1 V at 1.83 Å, 7 Li at 2.05–2.32 Å

2) P-43n, 108.2 Å³ per formula unit, relative energy 4 meV/atom
   Li: 4 N at 2.03–2.20 Å
   V: 4 N at 1.83 Å
   N: 1 V at 1.83 Å, 7 Li at 2.03–2.20 Å

3) Pa-3, 107.5 Å³ per formula unit, relative energy 0 meV/atom
   Li: 4 N at 2.03–2.17 Å
   V: 4 N at 1.81–1.84 Å
   N: 1 V at 1.81–1.84 Å, 7 Li at 2.03–2.17 Å

---

# Bond lengths by coordination number

bond  neighbours  average length, median (Å)  average length, middle 80% (Å)  crystals  example
V–N   3           1.80                        1.77–1.82                       7         Mn3VN3
Nb–N  3           2.16                        1.94–2.20                       10        Sr3NbN3
Ta–N  3           2.04                        1.94–2.22                       9         Na3TaN2

---

# Crystal structure (±3 kJ/mol per atom)

VNO6F
Space group P1 (No. 1), 36 atoms in the conventional cell
Cell: a = 5.104 Å, b = 11.084 Å, c = 12.097 Å, α = 80.53 °, β = 87.41 °, γ = 89.49 °
V ×1 at 0.5072 0.4630 0.1184; neighbours 5 O at 1.57–1.97 Å, 2 F at 1.88–2.14 Å
V ×1 at 0.0257 0.5375 0.8785; neighbours 5 O at 1.57–1.98 Å, 2 F at 1.88–2.13 Å
V ×1 at 0.3806 0.9725 0.6265; neighbours 5 O at 1.57–1.97 Å, 2 F at 1.88–2.14 Å
V ×1 at 0.9038 0.0409 0.3816; neighbours 5 O at 1.57–1.97 Å, 2 F at 1.88–2.14 Å
N ×1 at 0.5196 0.9082 0.9465; neighbours 1 N at 1.10 Å
N ×1 at 0.4587 0.9278 0.0300; neighbours 1 N at 1.10 Å
N ×1 at 0.9699 0.6305 0.5607
N ×1 at 0.4629 0.3799 0.4357
O ×1 at 0.6036 0.6362 0.1114; neighbours 1 O at 1.30 Å, 1 V at 1.97 Å
O ×1 at 0.5363 0.2872 0.1096; neighbours 1 O at 1.30 Å, 1 V at 1.97 Å
O ×1 at 0.1183 0.3758 0.8407; neighbours 1 O at 1.30 Å, 1 V at 1.97 Å
O ×1 at 0.0573 0.6956 0.9320; neighbours 1 O at 1.30 Å, 1 V at 1.98 Å
O ×1 at 0.7220 0.5679 0.1918; neighbours 1 O at 1.30 Å, 1 V at 1.95 Å
O ×1 at 0.6736 0.3139 0.1899; neighbours 1 O at 1.30 Å, 1 V at 1.94 Å
O ×1 at 0.2471 0.4611 0.7743; neighbours 1 O at 1.30 Å, 1 V at 1.95 Å
O ×1 at 0.2050 0.6943 0.8420; neighbours 1 O at 1.30 Å, 1 V at 1.95 Å
O ×1 at 0.0897 0.9241 0.3029; neighbours 1 O at 1.30 Å, 1 V at 1.95 Å
O ×1 at 0.9884 0.2112 0.3950; neighbours 1 O at 1.30 Å, 1 V at 1.97 Å
O ×1 at 0.5416 0.0864 0.7095; neighbours 1 O at 1.30 Å, 1 V at 1.95 Å
O ×1 at 0.4806 0.8052 0.6052; neighbours 1 O at 1.30 Å, 1 V at 1.97 Å
O ×1 at 0.6651 0.0652 0.3030; neighbours 1 V at 1.57 Å
O ×1 at 0.1291 0.9413 0.7058; neighbours 1 V at 1.57 Å
O ×1 at 0.9403 0.8636 0.3823; neighbours 1 O at 1.30 Å, 1 V at 1.97 Å
O ×1 at 0.1254 0.1771 0.3124; neighbours 1 O at 1.30 Å, 1 V at 1.95 Å
O ×1 at 0.4021 0.1488 0.6328; neighbours 1 O at 1.30 Å, 1 V at 1.97 Å
O ×1 at 0.6001 0.8358 0.6888; neighbours 1 O at 1.30 Å, 1 V at 1.95 Å
O ×1 at 0.4654 0.7021 0.3830; neighbours 1 O at 1.21 Å
O ×1 at 0.2957 0.6617 0.3332; neighbours 1 O at 1.21 Å
O ×1 at 0.9193 0.3136 0.6133; neighbours 1 O at 1.21 Å
O ×1 at 0.7442 0.3604 0.6618; neighbours 1 O at 1.21 Å
O ×1 at 0.2543 0.4585 0.1983; neighbours 1 V at 1.57 Å
O ×1 at 0.7835 0.5692 0.8030; neighbours 1 V at 1.57 Å
F ×1 at 0.3614 0.4980 0.9768; neighbours 2 V at 1.88–2.13 Å
F ×1 at 0.8578 0.4652 0.0147; neighbours 2 V at 1.88–2.14 Å
F ×1 at 0.2342 0.0040 0.4845; neighbours 2 V at 1.88–2.14 Å
F ×1 at 0.7301 0.0162 0.5241; neighbours 2 V at 1.88–2.14 Å
Volume 168.6 Å³ per formula unit, formation energy −599 kJ/mol